## Isostructural Li12EV3C4P4O28, E = Mn, Fe, Co and Ni, Pm (No. 6) (calculated, ±0.03 eV/atom)

| compound | a (Å) | b (Å) | c (Å) | β (°) | volume per formula unit (Å³) | formation energy from the elements (eV/atom) |
| --- | --- | --- | --- | --- | --- | --- |
| Li12MnV3C4P4O28 | 8.412 | 6.473 | 9.770 | 96.4 | 528.6 | -2.326 |
| Li12FeV3C4P4O28 | 8.394 | 6.444 | 9.773 | 96.5 | 525.2 | -2.300 |
| Li12CoV3C4P4O28 | 8.373 | 6.444 | 9.764 | 96.3 | 523.6 | -2.293 |
| Li12NiV3C4P4O28 | 8.353 | 6.438 | 9.757 | 96.2 | 521.6 | -2.292 |